Relaxed crystal structures (computed, ±5 kJ/mol per atom)

### MgAuN
Space group Pnma (No. 62), 12 atoms in the conventional cell
Cell: a = 9.528 Å, b = 3.200 Å, c = 5.387 Å
Mg ×4 at 0.1653 0.7500 0.8728; neighbours 3 N at 2.09–2.11 Å
Au ×4 at 0.0635 0.7500 0.3511; neighbours 2 N at 2.21 Å
N ×4 at 0.3365 0.7500 0.6288; neighbours 3 Mg at 2.09–2.11 Å, 2 Au at 2.21 Å
Volume 41.1 Å³ per formula unit, formation energy 5 kJ/mol

### AgMgPdO2
Space group Pmmm (No. 47), 5 atoms in the conventional cell
Cell: a = 2.843 Å, b = 5.433 Å, c = 5.646 Å
Mg ×1 at 0.5000 0.0000 0.0000; neighbours 4 O at 1.98 Å
Ag ×1 at 0.0000 0.5000 0.0000; neighbours 2 Ag at 2.84 Å
Pd ×1 at 0.5000 0.0000 0.5000; neighbours 4 O at 2.02 Å
O ×2 at 0.0000 0.0000 0.7552; neighbours 2 Mg at 1.98 Å, 2 Pd at 2.02 Å
Volume 87.2 Å³ per formula unit, formation energy -406 kJ/mol